# Crystal structures (computed, ±5 kJ/mol per atom)

Na10Mg3Si6Ge5S6O48
Space group P1 (No. 1), 234 atoms in the conventional cell
Cell: a = 8.578 Å, b = 14.998 Å, c = 21.695 Å, α = 93.27 °, β = 90.63 °, γ = 90.07 °
Na: neighbours 6 to 9 O at 2.19–3.04 Å
Mg: neighbours 5 to 6 O at 1.87–2.44 Å
Si: neighbours 4 O at 1.56–1.74 Å
Ge: neighbours 4 to 6 O at 1.70–2.16 Å
S: neighbours 4 O at 1.43–1.57 Å
O: neighbours 0 to 1 Si at 1.56–1.74 Å, 0 to 1 Ge at 1.70–2.16 Å, 0 to 3 Na at 2.19–3.04 Å, 0 to 1 S at 1.43–1.57 Å, 0 to 1 Mg at 1.87–2.44 Å
Volume 928.9 Å³ per formula unit, formation energy -16821 kJ/mol

Sr5Os2N6
Space group C2/c (No. 15), 52 atoms in the conventional cell
Cell: a = 10.393 Å, b = 6.932 Å, c = 13.059 Å, β = 103.18 °
Sr ×8 at 0.0644 0.7393 0.9989; neighbours 6 N at 2.68–3.09 Å
Sr ×8 at 0.6595 0.3957 0.7179; neighbours 5 N at 2.52–2.76 Å
Sr ×4 at 0.0000 0.3840 0.7500; neighbours 6 N at 2.57–2.81 Å
Os ×8 at 0.2686 0.5952 0.5560; neighbours 4 N at 1.86–2.67 Å, 1 Os at 2.58 Å
N ×8 at 0.4450 0.5509 0.6245; neighbours 1 Os at 1.87 Å, 5 Sr at 2.52–2.81 Å
N ×8 at 0.1453 0.5449 0.6398; neighbours 1 Os at 1.90 Å, 5 Sr at 2.57–2.84 Å
N ×8 at 0.7928 0.4759 0.5844; neighbours 2 Os at 1.86–2.67 Å, 4 Sr at 2.52–3.09 Å
Volume 229.0 Å³ per formula unit, formation energy -550 kJ/mol

Ti7Ir2Rh4B8
Space group Pm (No. 6), 21 atoms in the conventional cell
Cell: a = 9.155 Å, b = 3.194 Å, c = 9.159 Å, β = 119.97 °
Ti ×1 at 0.9995 0.0000 0.9994; neighbours 12 B at 2.39 Å, 8 Ti at 3.01–3.19 Å
Ti ×1 at 0.2787 0.0000 0.9165; neighbours 5 B at 2.34–2.57 Å, 4 Ir at 2.68–2.84 Å, 2 Rh at 2.68 Å, 6 Ti at 3.00–3.55 Å
Ti ×1 at 0.6371 0.0000 0.7212; neighbours 5 B at 2.34–2.57 Å, 2 Ir at 2.66 Å, 4 Rh at 2.68–2.84 Å, 6 Ti at 3.00–3.55 Å
Ti ×1 at 0.0851 0.0000 0.3634; neighbours 5 B at 2.34–2.57 Å, 4 Rh at 2.66–2.69 Å, 2 Ir at 2.83 Å, 6 Ti at 3.01–3.55 Å
Ti ×1 at 0.7228 0.0000 0.0862; neighbours 5 B at 2.34–2.56 Å, 4 Rh at 2.66–2.83 Å, 2 Ir at 2.69 Å, 6 Ti at 3.01–3.55 Å
Ti ×1 at 0.3633 0.0000 0.2781; neighbours 5 B at 2.34–2.56 Å, 6 Rh at 2.67–2.83 Å, 6 Ti at 3.00–3.55 Å
Ti ×1 at 0.9138 0.0000 0.6363; neighbours 5 B at 2.34–2.56 Å, 4 Rh at 2.66–2.83 Å, 2 Ir at 2.69 Å, 6 Ti at 3.00–3.55 Å
B ×1 at 0.2191 0.5000 0.0656; neighbours 2 B at 1.78 Å, 6 Ti at 2.34–2.40 Å, 1 Rh at 2.36 Å
B ×1 at 0.8461 0.5000 0.7805; neighbours 2 B at 1.79 Å, 6 Ti at 2.34–2.39 Å, 1 Rh at 2.36 Å
B ×1 at 0.9345 0.5000 0.1535; neighbours 2 B at 1.78 Å, 6 Ti at 2.34–2.40 Å, 1 Rh at 2.36 Å
B ×1 at 0.7800 0.5000 0.9341; neighbours 2 B at 1.79 Å, 1 Ir at 2.34 Å, 6 Ti at 2.34–2.40 Å
B ×1 at 0.1532 0.5000 0.2185; neighbours 2 B at 1.78 Å, 6 Ti at 2.34–2.39 Å, 1 Rh at 2.35 Å
B ×1 at 0.0656 0.5000 0.8457; neighbours 2 B at 1.79 Å, 1 Ir at 2.34 Å, 6 Ti at 2.34–2.40 Å
B ×1 at 0.3334 0.0000 0.6677; neighbours 4 Ir at 2.22 Å, 2 Rh at 2.23 Å, 3 Ti at 2.57 Å
B ×1 at 0.6669 0.0000 0.3335; neighbours 6 Rh at 2.22 Å, 3 Ti at 2.56 Å
Ir ×1 at 0.1545 0.5000 0.6462; neighbours 3 B at 2.22–2.34 Å, 6 Ti at 2.68–2.83 Å, 2 Rh at 2.69–2.76 Å, 3 Ir at 2.69–3.19 Å
Ir ×1 at 0.4923 0.5000 0.8453; neighbours 3 B at 2.22–2.34 Å, 6 Ti at 2.66–2.84 Å, 2 Rh at 2.69–2.77 Å, 3 Ir at 2.69–3.19 Å
Rh ×1 at 0.3534 0.5000 0.5079; neighbours 3 B at 2.23–2.35 Å, 6 Ti at 2.66–2.84 Å, 2 Ir at 2.69 Å, 3 Rh at 2.76–3.19 Å
Rh ×1 at 0.8447 0.5000 0.3542; neighbours 3 B at 2.22–2.36 Å, 6 Ti at 2.66–2.83 Å, 4 Rh at 2.67–3.19 Å, 1 Ir at 2.76 Å
Rh ×1 at 0.5100 0.5000 0.1561; neighbours 3 B at 2.22–2.36 Å, 4 Rh at 2.67–3.19 Å, 6 Ti at 2.67–2.83 Å, 1 Ir at 2.77 Å
Rh ×1 at 0.6458 0.5000 0.4901; neighbours 3 B at 2.22–2.36 Å, 6 Ti at 2.66–2.83 Å, 5 Rh at 2.67–3.19 Å
Volume 232.0 Å³ per formula unit, formation energy -1744 kJ/mol

Li7Mn5O12
Space group P1 (No. 1), 24 atoms in the conventional cell
Cell: a = 5.156 Å, b = 5.896 Å, c = 7.482 Å, α = 98.38 °, β = 97.40 °, γ = 110.43 °
Li ×1 at 0.4910 0.7588 0.0081; neighbours 6 O at 1.95–2.47 Å
Li ×1 at 0.5151 0.0668 0.3334; neighbours 5 O at 2.01–2.12 Å
Li ×1 at 0.4912 0.4015 0.6560; neighbours 6 O at 2.04–2.20 Å
Li ×1 at 0.4936 0.2534 0.9996; neighbours 6 O at 2.01–2.17 Å
Li ×1 at 0.5093 0.5952 0.3405; neighbours 6 O at 2.04–2.19 Å
Li ×1 at 0.5122 0.9107 0.6550; neighbours 6 O at 2.01–2.49 Å
Li ×1 at 0.9986 0.0018 0.4978; neighbours 6 O at 2.02–2.19 Å
Mn ×1 at 0.0032 0.8315 0.8300; neighbours 6 O at 1.88–2.22 Å
Mn ×1 at 0.0006 0.5014 0.5009; neighbours 6 O at 1.89–1.95 Å, 2 Mn at 2.79–2.81 Å
Mn ×1 at 0.9948 0.1662 0.1702; neighbours 6 O at 1.86–2.23 Å
Mn ×1 at 0.0026 0.3254 0.8307; neighbours 6 O at 1.88–1.99 Å, 1 Mn at 2.81 Å
Mn ×1 at 0.9988 0.6752 0.1741; neighbours 6 O at 1.91–2.25 Å, 1 Mn at 2.79 Å
O ×1 at 0.7956 0.5360 0.9180; neighbours 3 Mn at 1.96–1.99 Å, 3 Li at 2.07–2.47 Å
O ×1 at 0.7574 0.8900 0.2416; neighbours 2 Mn at 1.86–2.12 Å, 4 Li at 1.95–2.07 Å
O ×1 at 0.7681 0.2294 0.5936; neighbours 2 Mn at 1.90–1.92 Å, 4 Li at 2.04–2.19 Å
O ×1 at 0.7620 0.0607 0.9179; neighbours 3 Mn at 1.89–2.22 Å, 3 Li at 2.09–2.17 Å
O ×1 at 0.7633 0.4020 0.2653; neighbours 3 Mn at 1.89–2.23 Å, 3 Li at 2.09–2.14 Å
O ×1 at 0.7875 0.6946 0.5901; neighbours 2 Mn at 1.88–1.95 Å, 4 Li at 2.03–2.27 Å
O ×1 at 0.2322 0.9407 0.0773; neighbours 3 Mn at 1.91–2.20 Å, 3 Li at 2.05–2.11 Å
O ×1 at 0.2095 0.3127 0.4132; neighbours 2 Mn at 1.91 Å, 3 Li at 2.02–2.05 Å
O ×1 at 0.2380 0.5995 0.7398; neighbours 3 Mn at 1.92–2.21 Å, 3 Li at 2.13 Å
O ×1 at 0.2292 0.4367 0.0701; neighbours 3 Mn at 1.89–2.25 Å, 3 Li at 2.07–2.19 Å
O ×1 at 0.2340 0.7767 0.4151; neighbours 2 Mn at 1.91–1.92 Å, 4 Li at 2.01–2.17 Å
O ×1 at 0.2122 0.1330 0.7619; neighbours 2 Mn at 1.88–1.91 Å, 4 Li at 2.01–2.49 Å
Volume 206.8 Å³ per formula unit, formation energy -5049 kJ/mol

Sr2ZrVO6
Space group P2_1/m (No. 11), 40 atoms in the conventional cell
Cell: a = 5.571 Å, b = 8.077 Å, c = 11.132 Å, β = 90.02 °
Sr ×4 at 0.7477 0.0016 0.6240; neighbours 12 O at 2.61–3.11 Å
Sr ×4 at 0.7557 0.9985 0.1254; neighbours 12 O at 2.59–3.11 Å
Zr ×2 at 0.2511 0.7500 0.6266; neighbours 6 O at 2.02–2.15 Å
Zr ×2 at 0.2506 0.7500 0.1223; neighbours 6 O at 2.02–2.16 Å
V ×2 at 0.7533 0.7500 0.3745; neighbours 6 O at 1.84–1.98 Å
V ×2 at 0.2552 0.2500 0.1260; neighbours 6 O at 1.85–1.98 Å
O ×4 at 0.2391 0.0051 0.6249; neighbours 1 V at 1.98 Å, 1 Zr at 2.06 Å, 4 Sr at 2.74–2.83 Å
O ×4 at 0.2606 0.0052 0.1253; neighbours 1 V at 1.98 Å, 1 Zr at 2.06 Å, 4 Sr at 2.76–2.81 Å
O ×2 at 0.0190 0.7500 0.4765; neighbours 1 V at 1.87 Å, 1 Zr at 2.11 Å, 4 Sr at 2.64–3.02 Å
O ×2 at 0.5450 0.2500 0.2232; neighbours 1 V at 1.94 Å, 1 Zr at 2.02 Å, 4 Sr at 2.59–3.11 Å
O ×2 at 0.0380 0.7500 0.9752; neighbours 1 V at 1.98 Å, 1 Zr at 2.02 Å, 4 Sr at 2.59–3.05 Å
O ×2 at 0.5122 0.2500 0.7243; neighbours 1 V at 1.84 Å, 1 Zr at 2.16 Å, 4 Sr at 2.64–3.01 Å
O ×2 at 0.9357 0.7500 0.7378; neighbours 1 V at 1.85 Å, 1 Zr at 2.15 Å, 4 Sr at 2.61–3.07 Å
O ×2 at 0.4596 0.2500 0.4837; neighbours 1 V at 1.97 Å, 1 Zr at 2.03 Å, 4 Sr at 2.63–3.01 Å
O ×2 at 0.9665 0.7500 0.2358; neighbours 1 V at 1.95 Å, 1 Zr at 2.03 Å, 4 Sr at 2.63–3.00 Å
O ×2 at 0.4379 0.2500 0.9855; neighbours 1 V at 1.87 Å, 1 Zr at 2.11 Å, 4 Sr at 2.59–3.11 Å
Volume 125.2 Å³ per formula unit, formation energy -3189 kJ/mol

EuIn2S4
Space group Cccm (No. 66), 28 atoms in the conventional cell
Cell: a = 6.500 Å, b = 10.285 Å, c = 10.409 Å
Eu ×4 at 0.5000 0.0000 0.2500; neighbours 8 S at 3.05–3.13 Å
In ×8 at 0.5033 0.7233 0.0000; neighbours 4 S at 2.42–2.54 Å
S ×8 at 0.2824 0.9274 0.0000; neighbours 2 In at 2.42–2.54 Å, 2 Eu at 3.05 Å
S ×8 at 0.7500 0.2500 0.3212; neighbours 2 In at 2.47 Å, 2 Eu at 3.13 Å
Volume 174.0 Å³ per formula unit, formation energy -855 kJ/mol

LiBeH3
Space group Cmcm (No. 63), 60 atoms in the conventional cell
Cell: a = 10.137 Å, b = 5.817 Å, c = 8.285 Å
Li ×4 at 0.0000 0.0000 0.0000; neighbours 8 H at 1.95–2.20 Å
Li ×8 at 0.8241 0.5000 0.0000; neighbours 8 H at 1.92–2.27 Å
Be ×4 at 0.0000 0.5850 0.7500; neighbours 4 H at 1.41–1.42 Å
Be ×8 at 0.8763 0.2118 0.7500; neighbours 4 H at 1.39–1.42 Å
H ×8 at 0.0000 0.6956 0.9010; neighbours 1 Be at 1.41 Å, 3 Li at 1.95–2.27 Å
H ×16 at 0.8204 0.1554 0.8984; neighbours 1 Be at 1.39 Å, 3 Li at 1.92–2.20 Å
H ×4 at 0.0000 0.0965 0.7500; neighbours 2 Be at 1.42 Å, 2 Li at 2.15 Å
H ×8 at 0.8806 0.4561 0.7500; neighbours 2 Be at 1.42 Å, 2 Li at 2.16 Å
Volume 40.7 Å³ per formula unit, formation energy -137 kJ/mol

RbMg6V
Space group Pm (No. 6), 16 atoms in the conventional cell
Cell: a = 8.837 Å, b = 4.969 Å, c = 11.048 Å, β = 111.01 °
Rb ×1 at 0.0335 0.0000 0.5614; neighbours 12 Mg at 3.43–4.35 Å, 3 Rb at 3.69–4.97 Å, 2 V at 4.45 Å
Rb ×1 at 0.3260 0.0000 0.8982; neighbours 9 Mg at 3.63–4.45 Å, 3 Rb at 3.69–4.97 Å
Mg ×1 at 0.7847 0.5000 0.2854; neighbours 7 Mg at 2.95–3.39 Å, 2 V at 3.12–3.43 Å, 2 Rb at 3.94 Å
Mg ×1 at 0.8570 0.5000 0.7762; neighbours 6 Mg at 2.96–3.22 Å, 2 V at 3.22–3.35 Å, 2 Rb at 4.11 Å
Mg ×1 at 0.6721 0.5000 0.9762; neighbours 1 V at 2.79 Å, 7 Mg at 3.18–3.42 Å, 2 Rb at 3.79 Å
Mg ×1 at 0.6945 0.0000 0.6443; neighbours 7 Mg at 2.75–3.36 Å, 2 V at 3.07 Å, 1 Rb at 3.43 Å
Mg ×1 at 0.6110 0.0000 0.3224; neighbours 8 Mg at 2.96–3.38 Å, 2 V at 3.02 Å, 2 Rb at 3.72–4.45 Å
Mg ×1 at 0.8748 0.0000 0.1837; neighbours 7 Mg at 2.89–3.42 Å, 2 V at 3.09 Å, 1 Rb at 3.90 Å
Mg ×1 at 0.4663 0.5000 0.6726; neighbours 1 V at 2.80 Å, 7 Mg at 3.19–3.45 Å, 4 Rb at 4.02–4.35 Å
Mg ×1 at 0.3982 0.5000 0.1858; neighbours 2 V at 3.00–3.21 Å, 6 Mg at 3.01–3.19 Å, 2 Rb at 3.90 Å
Mg ×1 at 0.1911 0.5000 0.3585; neighbours 2 V at 2.84–3.28 Å, 7 Mg at 3.00–3.45 Å, 2 Rb at 3.92 Å
Mg ×1 at 0.2029 0.0000 0.1783; neighbours 8 Mg at 2.92–3.38 Å, 2 V at 2.98 Å, 1 Rb at 3.63 Å
Mg ×1 at 0.9060 0.0000 0.9320; neighbours 7 Mg at 2.89–3.38 Å, 2 V at 2.98 Å, 1 Rb at 3.86 Å
Mg ×1 at 0.3837 0.0000 0.4650; neighbours 7 Mg at 2.75–3.28 Å, 2 V at 3.06 Å, 1 Rb at 3.62 Å
V ×1 at 0.5891 0.5000 0.4713; neighbours 11 Mg at 2.80–3.35 Å, 2 Rb at 4.45 Å
V ×1 at 0.0090 0.5000 0.0886; neighbours 11 Mg at 2.79–3.43 Å
Volume 226.4 Å³ per formula unit, formation energy 241 kJ/mol